Relaxed crystal structure (calculated, from a machine-learned potential, ±3 kJ/mol per atom)

### Ce7ZrO16
Space group P4/mmm (No. 123), 24 atoms in the conventional cell
Cell: a = 7.568 Å, c = 5.347 Å
Ce ×4 at 0.2468 0.2468 0.5000
Ce ×2 at 0.5000 0.0000 0.0000
Ce ×1 at 0.5000 0.5000 0.0000
Zr ×1 at 0.0000 0.0000 0.0000
O ×8 at 0.0000 0.2416 0.2428
O ×8 at 0.5000 0.2479 0.2507
Volume 306.3 Å³ per formula unit, formation energy -8773 kJ/mol